Relaxed crystal structures (calculated, from a machine-learned potential, ±3 kJ/mol per atom)

Ba3Cl2O2
Space group Pnma (No. 62), 28 atoms in the conventional cell
Cell: a = 12.191 Å, b = 6.195 Å, c = 10.452 Å
Ba ×4; neighbours 2 O at 2.41 Å, 5 Cl at 3.18–3.66 Å
Ba ×4; neighbours 4 O at 2.53–2.58 Å, 3 Cl at 3.40–3.59 Å
Ba ×4; neighbours 2 O at 2.34 Å, 4 Cl at 3.28–3.78 Å
Cl ×4; neighbours 5 Ba at 3.25–3.66 Å
Cl ×4; neighbours 7 Ba at 3.18–3.78 Å
O ×8; neighbours 4 Ba at 2.34–2.58 Å
Volume 197.4 Å³ per formula unit, formation energy −1920 kJ/mol

Mg6BiHfO8
Space group Cm (No. 8), 32 atoms in the conventional cell
Cell: a = 5.878 Å, b = 5.856 Å, c = 11.231 Å, β = 91.85 °
Hf ×2; neighbours 6 O at 2.02–2.08 Å
Mg ×2; neighbours 5 O at 2.03–2.48 Å
Mg ×2; neighbours 6 O at 2.07–2.13 Å
Mg ×4; neighbours 6 O at 1.93–2.53 Å
Mg ×4; neighbours 5 O at 2.12–2.56 Å
Bi ×2; neighbours 2 O at 2.34 Å
O ×2; neighbours 1 Hf at 2.02 Å, 4 Mg at 2.13 Å
O ×2; neighbours 1 Hf at 2.08 Å, 4 Mg at 2.12 Å
O ×2; neighbours 6 Mg at 2.10–2.48 Å
O ×2; neighbours 5 Mg at 2.09–2.14 Å
O ×4; neighbours 3 Mg at 1.93–2.14 Å, 1 Bi at 2.34 Å
O ×4; neighbours 2 Hf at 2.07 Å, 4 Mg at 2.07–2.56 Å
Volume 193.2 Å³ per formula unit, formation energy −4032 kJ/mol